Crystal structures (computed, from a machine-learned potential, ±0.07 eV/atom)

Ir3C8O8
Space group P2/c (No. 13), 152 atoms in the conventional cell
Cell: a = 13.434 Å, b = 12.676 Å, c = 18.314 Å, β = 132.70 °
Ir ×4 at 0.6675 0.4646 0.3890; neighbours 3 C at 1.89–2.00 Å, 4 Ir at 2.74–2.80 Å
Ir ×4 at 0.8064 0.0428 0.6745; neighbours 3 C at 1.89–2.00 Å, 4 Ir at 2.75–2.82 Å
Ir ×2 at 0.5000 0.6949 0.7500; neighbours 4 C at 1.90–2.20 Å, 4 Ir at 2.79–2.80 Å
Ir ×2 at 0.5000 0.3782 0.7500; neighbours 4 C at 1.90–2.22 Å, 4 Ir at 2.78–2.81 Å
Ir ×4 at 0.9624 0.0390 0.6268; neighbours 3 C at 1.89–2.00 Å, 4 Ir at 2.75–2.82 Å
Ir ×2 at 0.0000 0.8003 0.2500; neighbours 4 C at 1.90–2.17 Å, 4 Ir at 2.78–2.82 Å
Ir ×2 at 0.0000 0.1178 0.2500; neighbours 4 C at 1.90–2.18 Å, 4 Ir at 2.78–2.82 Å
Ir ×4 at 0.3955 0.5378 0.7883; neighbours 3 C at 1.90–1.99 Å, 4 Ir at 2.74–2.81 Å
C ×4 at 0.2144 0.4245 0.2211; neighbours 1 O at 1.14 Å, 1 Ir at 1.90 Å
C ×4 at 0.5430 0.7928 0.6961; neighbours 1 O at 1.14 Å, 1 Ir at 1.90 Å
C ×4 at 0.0428 0.8813 0.0908; neighbours 1 O at 1.14 Å, 1 Ir at 1.89 Å
C ×4 at 0.3792 0.6179 0.2919; neighbours 1 O at 1.16 Å, 2 Ir at 1.99–2.22 Å
C ×4 at 0.4481 0.5851 0.9086; neighbours 1 O at 1.14 Å, 1 Ir at 1.90 Å
C ×4 at 0.7113 0.3129 0.3922; neighbours 1 O at 1.16 Å, 2 Ir at 2.00–2.20 Å
C ×4 at 0.8667 0.7783 0.6639; neighbours 1 O at 1.14 Å, 1 Ir at 1.90 Å
C ×4 at 0.0568 0.1002 0.1641; neighbours 1 O at 1.17 Å, 2 Ir at 2.00–2.18 Å
C ×4 at 0.6646 0.9621 0.5628; neighbours 1 O at 1.14 Å, 1 Ir at 1.89 Å
C ×4 at 0.8258 0.5403 0.4426; neighbours 1 O at 1.14 Å, 1 Ir at 1.89 Å
C ×4 at 0.9753 0.3041 0.8107; neighbours 1 O at 1.14 Å, 1 Ir at 1.90 Å
C ×4 at 0.1986 0.9790 0.5091; neighbours 1 O at 1.14 Å, 1 Ir at 1.90 Å
C ×4 at 0.3846 0.7214 0.1465; neighbours 1 O at 1.14 Å, 1 Ir at 1.90 Å
C ×4 at 0.7865 0.1839 0.6169; neighbours 1 O at 1.17 Å, 2 Ir at 2.00–2.17 Å
C ×4 at 0.2776 0.5313 0.4842; neighbours 1 O at 1.14 Å, 1 Ir at 1.90 Å
C ×4 at 0.7021 0.9292 0.2080; neighbours 1 O at 1.14 Å, 1 Ir at 1.91 Å
O ×4 at 0.3615 0.9137 0.2729; neighbours 1 C at 1.14 Å
O ×4 at 0.6660 0.3139 0.6958; neighbours 1 C at 1.16 Å
O ×4 at 0.7055 0.7610 0.0501; neighbours 1 C at 1.17 Å
O ×4 at 0.8888 0.1555 0.3506; neighbours 1 C at 1.17 Å
O ×4 at 0.6826 0.2185 0.9157; neighbours 1 C at 1.14 Å
O ×4 at 0.1085 0.3997 0.1870; neighbours 1 C at 1.14 Å
O ×4 at 0.5251 0.3814 0.0221; neighbours 1 C at 1.14 Å
O ×4 at 0.2124 0.2852 0.3863; neighbours 1 C at 1.14 Å
O ×4 at 0.5670 0.1490 0.1624; neighbours 1 C at 1.14 Å
O ×4 at 0.9162 0.4074 0.9733; neighbours 1 C at 1.14 Å
O ×4 at 0.9069 0.8316 0.4284; neighbours 1 C at 1.14 Å
O ×4 at 0.0336 0.6309 0.1511; neighbours 1 C at 1.14 Å
O ×4 at 0.4195 0.0894 0.5029; neighbours 1 C at 1.14 Å
O ×4 at 0.2948 0.0144 0.0912; neighbours 1 C at 1.14 Å
O ×4 at 0.2032 0.2500 0.0614; neighbours 1 C at 1.16 Å
O ×4 at 0.7663 0.5270 0.0954; neighbours 1 C at 1.14 Å
Volume 286.5 Å³ per formula unit, formation energy -0.646 eV/atom

---

Pt9Cu3B5
Space group P-62m (No. 189), 17 atoms in the conventional cell
Cell: a = 8.990 Å, c = 2.938 Å
Cu ×3 at 0.4595 0.0000 0.5000; neighbours 9 Pt at 2.54–2.79 Å, 2 B at 2.62 Å, 2 Cu at 2.94 Å
B ×3 at 0.8115 0.0000 0.0000; neighbours 6 Pt at 2.19–2.21 Å
B ×2 at 0.6667 0.3333 0.5000; neighbours 6 Pt at 2.20 Å, 3 Cu at 2.62 Å
Pt ×6 at 0.8037 0.5392 0.0000; neighbours 3 B at 2.19 Å, 4 Cu at 2.66–2.79 Å, 7 Pt at 2.83–3.06 Å
Pt ×3 at 0.1770 0.0000 0.5000; neighbours 4 B at 2.21 Å, 1 Cu at 2.54 Å, 8 Pt at 2.76–2.94 Å
Volume 205.7 Å³ per formula unit, formation energy -0.187 eV/atom

---

FeCl2O14
Space group P1 (No. 1), 17 atoms in the conventional cell
Cell: a = 4.939 Å, b = 7.532 Å, c = 7.559 Å, α = 60.69 °, β = 85.87 °, γ = 87.96 °
Fe ×1 at 0.2502 0.3319 0.3345; neighbours 6 O at 1.80 Å
Cl ×1 at 0.5105 0.6605 0.6789; neighbours 4 O at 1.40–1.48 Å
Cl ×1 at 0.0102 0.0080 0.0033; neighbours 4 O at 1.41–1.48 Å
O ×1 at 0.9836 0.4330 0.4355; neighbours 1 Fe at 1.80 Å
O ×1 at 0.0159 0.4315 0.1363; neighbours 1 Fe at 1.80 Å
O ×1 at 0.9987 0.1333 0.4317; neighbours 1 Fe at 1.80 Å
O ×1 at 0.5146 0.2303 0.2336; neighbours 1 Fe at 1.80 Å
O ×1 at 0.4830 0.2330 0.5343; neighbours 1 Fe at 1.80 Å
O ×1 at 0.4995 0.5313 0.2390; neighbours 1 Fe at 1.80 Å
O ×1 at 0.5723 0.7707 0.7765; neighbours 1 Cl at 1.41 Å
O ×1 at 0.5906 0.7728 0.4589; neighbours 1 Cl at 1.48 Å
O ×1 at 0.6115 0.4606 0.7715; neighbours 1 Cl at 1.40 Å
O ×1 at 0.0645 0.8968 0.8883; neighbours 1 Cl at 1.48 Å
O ×1 at 0.0995 0.8971 0.2015; neighbours 1 Cl at 1.41 Å
O ×1 at 0.1117 0.2078 0.8943; neighbours 1 Cl at 1.41 Å
O ×1 at 0.2175 0.6672 0.6480; neighbours 1 Cl at 1.48 Å
O ×1 at 0.7131 0.0011 0.0006; neighbours 1 Cl at 1.47 Å
Volume 244.6 Å³ per formula unit, formation energy 0.565 eV/atom

---

Mo6Fe11C5
Space group C2/m (No. 12), 44 atoms in the conventional cell
Cell: a = 10.971 Å, b = 7.647 Å, c = 6.603 Å, β = 120.23 °
Fe ×8 at 0.1397 0.6670 0.3715; neighbours 2 C at 2.05–2.14 Å, 8 Fe at 2.46–3.51 Å, 4 Mo at 2.73–2.87 Å
Fe ×4 at 0.7356 0.5000 0.7914; neighbours 2 C at 1.96 Å, 8 Fe at 2.48–3.51 Å, 5 Mo at 2.59–2.82 Å
Fe ×4 at 0.3636 0.5000 0.6664; neighbours 1 C at 1.94 Å, 7 Fe at 2.56–2.65 Å, 5 Mo at 2.79–2.90 Å
Fe ×4 at 0.0000 0.1647 0.5000; neighbours 2 C at 2.01 Å, 7 Fe at 2.46–2.64 Å, 4 Mo at 2.67–2.90 Å
Fe ×2 at 0.0000 0.5000 0.0000; neighbours 6 Fe at 2.49–2.51 Å, 6 Mo at 2.72–2.75 Å
Mo ×8 at 0.8823 0.8028 0.0365; neighbours 3 C at 2.08–2.35 Å, 8 Fe at 2.59–2.90 Å, 5 Mo at 2.81–3.02 Å
Mo ×4 at 0.8831 0.5000 0.2831; neighbours 2 C at 2.16 Å, 5 Mo at 2.72–3.00 Å, 9 Fe at 2.73–2.90 Å
C ×8 at 0.7997 0.7526 0.2973; neighbours 4 Fe at 1.96–2.14 Å, 3 Mo at 2.14–2.35 Å
C ×2 at 0.0000 0.0000 0.0000; neighbours 2 Fe at 1.94 Å, 4 Mo at 2.08 Å
Volume 239.3 Å³ per formula unit, formation energy 0.022 eV/atom

---

Li4Fe3NbO12
Space group P1 (No. 1), 20 atoms in the conventional cell
Cell: a = 4.812 Å, b = 4.867 Å, c = 8.114 Å, α = 90.20 °, β = 90.54 °, γ = 91.24 °
Li ×1 at 0.0051 0.0013 0.2981; neighbours 6 O at 1.95–2.22 Å
Li ×1 at 0.5033 0.9923 0.1924; neighbours 6 O at 1.89–2.22 Å
Li ×1 at 0.0011 0.4937 0.6602; neighbours 5 O at 1.89–2.45 Å
Li ×1 at 0.5009 0.4933 0.7980; neighbours 6 O at 1.89–2.31 Å
Nb ×1 at 0.0214 0.0020 0.8906; neighbours 6 O at 1.89–2.14 Å
Fe ×1 at 0.5106 0.9963 0.5767; neighbours 6 O at 1.80–1.90 Å
Fe ×1 at 0.9777 0.5074 0.0947; neighbours 6 O at 1.75–1.98 Å
Fe ×1 at 0.4911 0.4939 0.3947; neighbours 6 O at 1.78–1.93 Å
O ×1 at 0.7422 0.1470 0.7376; neighbours 1 Fe at 1.85 Å, 1 Nb at 1.96 Å, 2 Li at 2.13–2.17 Å
O ×1 at 0.6999 0.1796 0.4145; neighbours 2 Fe at 1.83–1.85 Å, 2 Li at 1.97–2.21 Å
O ×1 at 0.7948 0.1920 0.0845; neighbours 1 Fe at 1.75 Å, 2 Li at 1.91–2.22 Å, 1 Nb at 2.14 Å
O ×1 at 0.3054 0.3105 0.5654; neighbours 2 Fe at 1.84–1.87 Å, 2 Li at 1.90–2.27 Å
O ×1 at 0.2010 0.3494 0.9235; neighbours 2 Li at 1.90–2.45 Å, 1 Nb at 1.90 Å, 1 Fe at 1.93 Å
O ×1 at 0.2536 0.3503 0.2477; neighbours 2 Fe at 1.78–1.98 Å, 2 Li at 2.10–2.19 Å
O ×1 at 0.7562 0.6530 0.2518; neighbours 2 Fe at 1.82–1.89 Å, 2 Li at 2.09–2.13 Å
O ×1 at 0.7791 0.6699 0.9281; neighbours 1 Fe at 1.84 Å, 1 Li at 1.89 Å, 1 Nb at 2.00 Å
O ×1 at 0.7002 0.6829 0.5661; neighbours 2 Fe at 1.80–1.93 Å, 2 Li at 1.89–2.31 Å
O ×1 at 0.1900 0.8264 0.0860; neighbours 1 Fe at 1.84 Å, 2 Li at 1.89–2.13 Å, 1 Nb at 1.98 Å
O ×1 at 0.3038 0.8131 0.4135; neighbours 2 Fe at 1.82–1.86 Å, 2 Li at 1.95–2.22 Å
O ×1 at 0.2625 0.8456 0.7347; neighbours 1 Nb at 1.89 Å, 1 Fe at 1.90 Å, 2 Li at 2.14–2.18 Å
Volume 190.0 Å³ per formula unit, formation energy -1.738 eV/atom

---

FeOF
Space group Pm (No. 6), 54 atoms in the conventional cell
Cell: a = 13.831 Å, b = 3.036 Å, c = 13.853 Å, β = 90.05 °
Fe ×1 at 0.0158 0.5000 0.9912; neighbours 3 O at 1.89–1.93 Å, 3 F at 2.06–2.12 Å
Fe ×1 at 0.0096 0.5000 0.3248; neighbours 2 O at 1.88 Å, 4 F at 1.95–2.10 Å
Fe ×1 at 0.0011 0.5000 0.6761; neighbours 1 O at 1.79 Å, 5 F at 1.96–2.03 Å
Fe ×1 at 0.1542 0.0000 0.1605; neighbours 3 O at 1.87–1.93 Å, 3 F at 2.01–2.17 Å
Fe ×1 at 0.1770 0.0000 0.5128; neighbours 2 O at 1.84 Å, 4 F at 2.02–2.11 Å
Fe ×1 at 0.1646 0.0000 0.8245; neighbours 4 O at 1.88–1.98 Å, 2 F at 2.08 Å
Fe ×1 at 0.3476 0.5000 0.9969; neighbours 3 O at 1.88 Å, 3 F at 2.07–2.13 Å
Fe ×1 at 0.3420 0.5000 0.3363; neighbours 1 O at 1.80 Å, 5 F at 1.95–2.04 Å
Fe ×1 at 0.3309 0.5000 0.6717; neighbours 5 O at 1.97–2.02 Å, 1 F at 2.02 Å
Fe ×1 at 0.4835 0.0000 0.5052; neighbours 3 O at 1.82–1.97 Å, 3 F at 2.06–2.13 Å
Fe ×1 at 0.5018 0.0000 0.1481; neighbours 3 O at 1.79–1.91 Å, 3 F at 2.13–2.20 Å
Fe ×1 at 0.5071 0.0000 0.8490; neighbours 3 O at 1.87–1.92 Å, 3 F at 2.10 Å
Fe ×1 at 0.6670 0.5000 0.0013; neighbours 6 O at 1.97–1.99 Å
Fe ×1 at 0.6769 0.5000 0.3293; neighbours 3 O at 1.89–1.92 Å, 3 F at 2.05–2.13 Å
Fe ×1 at 0.6800 0.5000 0.6644; neighbours 3 O at 1.87–1.91 Å, 3 F at 2.08–2.11 Å
Fe ×1 at 0.8173 0.0000 0.1591; neighbours 3 O at 1.84–1.93 Å, 3 F at 2.12–2.18 Å
Fe ×1 at 0.8181 0.0000 0.4956; neighbours 3 O at 1.87 Å, 3 F at 2.12–2.16 Å
Fe ×1 at 0.8123 0.0000 0.8378; neighbours 3 O at 1.78–1.91 Å, 3 F at 2.12–2.20 Å
O ×1 at 0.0712 0.0000 0.2728; neighbours 3 Fe at 1.88–1.93 Å
O ×1 at 0.0686 0.0000 0.9296; neighbours 3 Fe at 1.89–1.97 Å
O ×1 at 0.1007 0.5000 0.1022; neighbours 3 Fe at 1.87–1.93 Å
O ×1 at 0.0980 0.5000 0.7619; neighbours 3 Fe at 1.79–1.98 Å
O ×1 at 0.2300 0.5000 0.5659; neighbours 3 Fe at 1.84–2.02 Å
O ×1 at 0.2682 0.0000 0.7370; neighbours 3 Fe at 1.88–1.97 Å
O ×1 at 0.3974 0.0000 0.6045; neighbours 3 Fe at 1.82–2.00 Å
O ×1 at 0.3972 0.0000 0.9333; neighbours 3 Fe at 1.88–1.92 Å
O ×1 at 0.4300 0.5000 0.1056; neighbours 3 Fe at 1.89–1.91 Å
O ×1 at 0.4290 0.5000 0.4332; neighbours 3 Fe at 1.80–1.97 Å
O ×1 at 0.5690 0.5000 0.8982; neighbours 3 Fe at 1.87–1.97 Å
O ×1 at 0.6041 0.0000 0.0688; neighbours 3 Fe at 1.79–1.98 Å
O ×1 at 0.7295 0.0000 0.2669; neighbours 3 Fe at 1.89–1.93 Å
O ×1 at 0.7327 0.0000 0.6000; neighbours 3 Fe at 1.87–1.91 Å
O ×1 at 0.7334 0.0000 0.9395; neighbours 3 Fe at 1.78–1.97 Å
O ×1 at 0.7716 0.5000 0.0996; neighbours 3 Fe at 1.84–1.99 Å
O ×1 at 0.7702 0.5000 0.4319; neighbours 3 Fe at 1.88–1.92 Å
O ×1 at 0.7675 0.5000 0.7674; neighbours 3 Fe at 1.87–1.91 Å
F ×1 at 0.0579 0.0000 0.5969; neighbours 3 Fe at 2.02 Å
F ×1 at 0.1003 0.5000 0.4392; neighbours 3 Fe at 2.02–2.11 Å
F ×1 at 0.2384 0.5000 0.2343; neighbours 3 Fe at 2.01–2.17 Å
F ×1 at 0.2307 0.5000 0.9036; neighbours 3 Fe at 2.07 Å
F ×1 at 0.2659 0.0000 0.0675; neighbours 3 Fe at 2.01–2.13 Å
F ×1 at 0.2615 0.0000 0.3929; neighbours 3 Fe at 2.03 Å
F ×1 at 0.3973 0.0000 0.2673; neighbours 3 Fe at 1.95–2.20 Å
F ×1 at 0.4401 0.5000 0.7688; neighbours 3 Fe at 2.02–2.10 Å
F ×1 at 0.5577 0.5000 0.2408; neighbours 3 Fe at 2.05–2.13 Å
F ×1 at 0.5655 0.5000 0.5642; neighbours 3 Fe at 2.06–2.11 Å
F ×1 at 0.5979 0.0000 0.4021; neighbours 3 Fe at 2.13 Å
F ×1 at 0.5980 0.0000 0.7268; neighbours 3 Fe at 2.08–2.11 Å
F ×1 at 0.9016 0.5000 0.2346; neighbours 3 Fe at 1.95–2.18 Å
F ×1 at 0.9038 0.5000 0.5670; neighbours 3 Fe at 2.02–2.16 Å
F ×1 at 0.9023 0.5000 0.8951; neighbours 3 Fe at 2.06–2.12 Å
F ×1 at 0.9372 0.0000 0.0643; neighbours 3 Fe at 2.12 Å
F ×1 at 0.9394 0.0000 0.4019; neighbours 3 Fe at 2.10–2.12 Å
F ×1 at 0.9298 0.0000 0.7304; neighbours 3 Fe at 1.96–2.20 Å
Volume 32.3 Å³ per formula unit, formation energy -2.065 eV/atom

---

NbO2F
Space group Cc (No. 9), 16 atoms in the conventional cell
Cell: a = 9.324 Å, b = 5.455 Å, c = 5.530 Å, β = 124.68 °
Nb ×4 at 0.9532 0.7171 0.1345; neighbours 4 O at 1.78–2.12 Å, 2 F at 2.09 Å
O ×4 at 0.7211 0.3092 0.4122; neighbours 2 Nb at 1.78–2.12 Å
O ×4 at 0.0030 0.4605 0.4003; neighbours 2 Nb at 1.88 Å
F ×4 at 0.9440 0.9644 0.4167; neighbours 2 Nb at 2.09 Å
Volume 57.8 Å³ per formula unit, formation energy -2.962 eV/atom

---

UWB4
Space group Pbam (No. 55), 24 atoms in the conventional cell
Cell: a = 5.966 Å, b = 11.558 Å, c = 3.627 Å
U ×4 at 0.1271 0.6505 0.0000; neighbours 14 B at 2.66–2.80 Å, 4 W at 3.01–3.11 Å, 5 U at 3.63–3.80 Å
B ×4 at 0.4746 0.6931 0.5000; neighbours 3 B at 1.76–1.89 Å, 2 W at 2.38 Å, 4 U at 2.72–2.80 Å
B ×4 at 0.3674 0.9679 0.5000; neighbours 3 B at 1.75–1.86 Å, 2 W at 2.38 Å, 4 U at 2.75–2.78 Å
B ×4 at 0.2908 0.8120 0.5000; neighbours 3 B at 1.76–1.89 Å, 2 W at 2.34 Å, 4 U at 2.74–2.78 Å
B ×4 at 0.3847 0.5472 0.5000; neighbours 3 B at 1.76 Å, 4 W at 2.40 Å, 2 U at 2.66 Å
W ×4 at 0.1349 0.9107 0.0000; neighbours 10 B at 2.34–2.41 Å, 3 W at 2.62–3.63 Å, 4 U at 3.01–3.11 Å
Volume 62.5 Å³ per formula unit, formation energy -0.564 eV/atom